## Mixtures of solids and their lowest-energy products at 0 K (calculated, from a machine-learned potential)

DyCl3 + CdCl2: no products of lower energy found

FeF2 + Cu: no products of lower energy found

YI3 + Bi: no products of lower energy found

* * *

MoS2 + MnS: no products of lower energy found

Li3N + P3N5 ⟶ 3 LiPN2
Formation energies (kcal/mol): Li3N -40.1; P3N5 -58.6; LiPN2 -83.6.
ΔE = 3×(-83.6) − 1×(-40.1) − 1×(-58.6) ≈ -152 ± 9 kcal/mol

3 PdO + 2 Gd ⟶ 3 Pd + Gd2O3
Formation energies (kcal/mol): PdO -27; Gd 0; Pd 0; Gd2O3 -440.
ΔE = 3×(0) + 1×(-440) − 3×(-27) − 2×(0) = -359 ± 4 kcal/mol

ZnO + Mn ⟶ Zn + MnO
Formation energies (kcal/mol): ZnO -84; Mn 0; Zn 0; MnO -94.
ΔE = 1×(0) + 1×(-94) − 1×(-84) − 1×(0) = -10 ± 1.4 kcal/mol

3 VCl5 + 2 Rh ⟶ 2 RhCl3 + 3 VCl3
Formation energies (kcal/mol): VCl5 -143.25; Rh 0.00; RhCl3 -73.90; VCl3 -141.10.
ΔE = 2×(-73.90) + 3×(-141.10) − 3×(-143.25) − 2×(0.00) ≈ -141 ± 9 kcal/mol

10 Lu2O3 + 9 ReO2 ⟶ Re + 4 Lu5Re2O12
Formation energies (kcal/mol): Lu2O3 -458; ReO2 -107; Re 0; Lu5Re2O12 -1398.
ΔE = 1×(0) + 4×(-1398) − 10×(-458) − 9×(-107) = -49 ± 18 kcal/mol

* * *

FeI2 + IrI3: no products of lower energy found
ZrO2 + Sc2O3: no products of lower energy found
3 MgCl2 + 2 Tb = 3 Mg + 2 TbCl3   -0.98 ± 0.2 eV
3 Ga2Se3 + 6 Cr = Cr3Ga + Cr3Se4 + 5 GaSe   -1.18 ± 0.8 eV

* * *

2 FeF2 + XeF2 → Xe + 2 FeF3   -413 ± 17 kJ/mol
GeSe + 2 Rb → Ge + Rb2Se   -315 ± 15 kJ/mol
NdI3 + BI3: no products of lower energy found
Li2O + ZrO2 → Li2ZrO3   -51 ± 10 kJ/mol
Pr2O3 + CaO: no products of lower energy found
5 PbS + 2 U → 4 Pb + PbU2S5   -681 ± 100 kJ/mol

* * *

RuTe2 + Ce2Te3: no products of lower energy found
AgBr + YBr3: no products of lower energy found

* * *

Y2Te3 + Sn: no products of lower energy found

TbBr3 + 3 Cs = Tb + 3 CsBr
Formation energies (eV): TbBr3 −8.102; Cs 0.000; Tb 0.000; CsBr −4.146.
ΔE = 1×(0.000) + 3×(−4.146) − 1×(−8.102) − 3×(0.000) ≈ −4.34 ± 0.14 eV

GeSe2 + 2 Be = Ge + 2 BeSe
Formation energies (eV): GeSe2 −0.971; Be 0.000; Ge 0.000; BeSe −2.106.
ΔE = 1×(0.000) + 2×(−2.106) − 1×(−0.971) − 2×(0.000) ≈ −3.24 ± 0.19 eV

2 CrBr3 + 3 CsBr = Cs3Cr2Br9
Formation energies (eV): CrBr3 −4.022; CsBr −4.146; Cs3Cr2Br9 −21.434.
ΔE = 1×(−21.434) − 2×(−4.022) − 3×(−4.146) ≈ −0.95 ± 0.1 eV

GdBr3 + TiBr4: no products of lower energy found

Sm2S3 + Y = SmS + SmYS2
Formation energies (eV): Sm2S3 −11.940; Y 0.000; SmS −4.813; SmYS2 −9.453.
ΔE = 1×(−4.813) + 1×(−9.453) − 1×(−11.940) − 1×(0.000) ≈ −2.33 ± 0.2 eV

2 Tl2Te3 + Al2Te3 = Al2Te5 + 4 TlTe
Formation energies (eV): Tl2Te3 −0.842; Al2Te3 −2.827; Al2Te5 −2.869; TlTe −0.424.
ΔE = 1×(−2.869) + 4×(−0.424) − 2×(−0.842) − 1×(−2.827) ≈ −0.05 ± 0.5 eV

RuBr3 + CaBr2: no products of lower energy found